Crystal structures (calculated, from a machine-learned potential, ±0.05 eV per atom)

Sr2HB5O10
Space group P2_1/c (No. 14), 72 atoms in the conventional cell
Cell: a = 6.456 Å, b = 8.371 Å, c = 14.128 Å, β = 94.39 °
Sr ×4 at 0.0211 0.6579 0.6090; neighbours 9 O at 2.50–2.82 Å
Sr ×4 at 0.5490 0.5027 0.7743; neighbours 9 O at 2.53–2.92 Å
B ×4 at 0.3065 0.7770 0.8932; neighbours 4 O at 1.44–1.51 Å
B ×4 at 0.0348 0.3408 0.6850; neighbours 4 O at 1.43–1.55 Å
B ×4 at 0.6870 0.6846 0.4343; neighbours 3 O at 1.35–1.39 Å
B ×4 at 0.4600 0.7957 0.0625; neighbours 3 O at 1.33–1.41 Å
B ×4 at 0.0731 0.5543 0.8210; neighbours 4 O at 1.44–1.52 Å
H ×4 at 0.0867 0.0127 0.5622; neighbours 1 O at 0.96 Å
O ×4 at 0.8175 0.3877 0.6665; neighbours 2 B at 1.45 Å, 2 Sr at 2.58–2.77 Å
O ×4 at 0.0632 0.9544 0.6190; neighbours 1 H at 0.96 Å, 1 B at 1.52 Å, 2 Sr at 2.50–2.85 Å
O ×4 at 0.2542 0.6120 0.8769; neighbours 2 B at 1.44 Å, 1 Sr at 2.64 Å
O ×4 at 0.1477 0.4551 0.7454; neighbours 2 B at 1.44–1.46 Å, 2 Sr at 2.62–2.65 Å
O ×4 at 0.8824 0.6469 0.4148; neighbours 2 B at 1.35–1.55 Å, 2 Sr at 2.65–2.82 Å
O ×4 at 0.0611 0.1814 0.7210; neighbours 2 B at 1.43–1.47 Å, 2 Sr at 2.51–2.92 Å
O ×4 at 0.5275 0.8002 0.8670; neighbours 2 B at 1.35–1.51 Å, 2 Sr at 2.64–2.82 Å
O ×4 at 0.4298 0.7141 0.6542; neighbours 1 B at 1.33 Å, 3 Sr at 2.53–2.71 Å
O ×4 at 0.2984 0.8182 0.9947; neighbours 2 B at 1.37–1.48 Å, 1 Sr at 2.51 Å
O ×4 at 0.6604 0.7105 0.5297; neighbours 2 B at 1.39–1.41 Å, 1 Sr at 2.54 Å
Volume 190.3 Å³ per formula unit, formation energy -51.75 eV per formula unit

Rb6WN4
Space group P4_2/nmc (No. 137), 22 atoms in the conventional cell, origin choice 2
Cell: a = 8.382 Å, c = 7.009 Å
Rb ×4 at 0.2500 0.2500 0.4328; neighbours 4 N at 2.84–3.46 Å
Rb ×8 at 0.4510 0.9510 0.2500; neighbours 4 N at 2.85–3.00 Å
W ×2 at 0.7500 0.2500 0.2500; neighbours 4 N at 1.91 Å
N ×8 at 0.5575 0.2500 0.1033; neighbours 1 W at 1.91 Å, 6 Rb at 2.84–3.46 Å
Volume 246.2 Å³ per formula unit, formation energy -0.49 eV per formula unit


Crystal structures (±1.2 kcal/mol per atom)

Ni15Ti4O24
Space group P-3m1 (No. 164), 43 atoms in the conventional cell
Cell: a = 5.874 Å, c = 14.307 Å
Ti ×2 at 0.3333 0.6667 0.7885; neighbours 4 O at 1.83 Å
Ti ×2 at 0.0000 0.0000 0.1240; neighbours 4 O at 1.83 Å
Ni ×6 at 0.8353 0.6707 0.6668; neighbours 6 O at 2.04–2.09 Å
Ni ×3 at 0.5000 0.5000 0.5000; neighbours 6 O at 2.07 Å
Ni ×2 at 0.6667 0.3333 0.8324; neighbours 6 O at 2.06 Å
Ni ×1 at 0.0000 0.0000 0.5000; neighbours 6 O at 1.87 Å
Ni ×3 at 0.5000 0.5000 0.0000; neighbours 6 O at 2.05–2.07 Å
O ×6 at 0.5037 0.4963 0.7473; neighbours 1 Ti at 1.83 Å, 3 Ni at 2.04 Å
O ×6 at 0.6986 0.8493 0.5751; neighbours 5 Ni at 1.87–2.08 Å
O ×2 at 0.0000 0.0000 0.7484; neighbours 1 Ti at 1.83 Å, 3 Ni at 2.04 Å
O ×2 at 0.6667 0.3333 0.5834; neighbours 6 Ni at 2.07–2.09 Å
O ×6 at 0.8295 0.6590 0.9175; neighbours 1 Ti at 1.83 Å, 3 Ni at 2.05 Å
O ×2 at 0.3333 0.6667 0.9171; neighbours 1 Ti at 1.84 Å, 3 Ni at 2.07 Å
Volume 427.6 Å³ per formula unit, formation energy -1791 kcal/mol

---

Cr3AuO8
Space group C2/m (No. 12), 24 atoms in the conventional cell
Cell: a = 8.569 Å, b = 5.440 Å, c = 7.647 Å, β = 98.92 °
Cr ×4 at 0.8309 0.5000 0.7943; neighbours 4 O at 1.64–1.67 Å
Cr ×2 at 0.5000 0.5000 0.0000; neighbours 6 O at 1.95 Å
Au ×2 at 0.0000 0.0000 0.5000; neighbours 2 O at 1.99 Å
O ×8 at 0.9448 0.2494 0.8185; neighbours 2 Cr at 1.67–1.95 Å
O ×4 at 0.7140 0.5000 0.9443; neighbours 2 Cr at 1.64–1.95 Å
O ×4 at 0.2691 0.5000 0.4081; neighbours 1 Cr at 1.65 Å, 1 Au at 1.99 Å
Volume 176.1 Å³ per formula unit, formation energy -407 kcal/mol

---

PdCd
Space group P4/mmm (No. 123), 2 atoms in the conventional cell
Cell: a = 3.032 Å, c = 3.570 Å
Cd ×1 at 0.0000 0.0000 0.0000; neighbours 8 Pd at 2.79 Å, 6 Cd at 3.03–3.57 Å
Pd ×1 at 0.5000 0.5000 0.5000; neighbours 8 Cd at 2.79 Å, 4 Pd at 3.03 Å
Volume 32.8 Å³ per formula unit, formation energy -24 kcal/mol